Crystal structure (calculated, ±0.03 eV/atom)

MgO
Space group P1 (No. 1), 80 atoms in the conventional cell
Cell: a = 9.093 Å, b = 10.153 Å, c = 10.468 Å, α = 100.29 °, β = 92.90 °, γ = 91.49 °
Mg: neighbours 4 to 6 O at 1.85–2.54 Å
O: neighbours 4 to 6 Mg at 1.85–2.54 Å
Volume 23.7 Å³ per formula unit, formation energy -2.779 eV/atom